# Relaxed crystal structure (computed, ±0.7 kcal/mol per atom)

### K2ReCl5O
Space group Pnma (No. 62), 36 atoms in the conventional cell
Cell: a = 12.976 Å, b = 9.897 Å, c = 6.698 Å
K ×8 at 0.6413 0.9991 0.8304; neighbours 10 Cl at 3.17–3.50 Å
Re ×4 at 0.9042 0.7500 0.8307; neighbours 1 O at 1.67 Å, 5 Cl at 2.37–2.51 Å
Cl ×8 at 0.6080 0.0104 0.3120; neighbours 1 Re at 2.38 Å, 4 K at 3.26–3.50 Å
Cl ×4 at 0.2765 0.7500 0.4158; neighbours 1 Re at 2.37 Å, 4 K at 3.17–3.47 Å
Cl ×4 at 0.7492 0.2500 0.1036; neighbours 1 Re at 2.51 Å, 4 K at 3.23–3.39 Å
Cl ×4 at 0.5006 0.2500 0.0263; neighbours 1 Re at 2.38 Å, 4 K at 3.22–3.35 Å
O ×4 at 0.9949 0.2500 0.0153; neighbours 1 Re at 1.67 Å
Volume 215.0 Å³ per formula unit, formation energy -332 kcal/mol

# Relaxed crystal structures (±0.05 eV/atom)

EuB2C2
Space group P4_2/mmc (No. 131), 10 atoms in the conventional cell
Cell: a = 3.806 Å, c = 7.740 Å
Eu ×2 at 0.5000 0.5000 0.7500; neighbours 8 C at 2.80 Å, 8 B at 2.84 Å, 6 Eu at 3.81–3.87 Å
B ×4 at 0.7173 0.0000 0.0000; neighbours 2 C at 1.61 Å, 1 B at 1.65 Å, 4 Eu at 2.84 Å
C ×4 at 0.0000 0.6855 0.0000; neighbours 1 C at 1.41 Å, 2 B at 1.61 Å, 4 Eu at 2.80 Å
Volume 56.1 Å³ per formula unit, formation energy -0.251 eV/atom

Tb2MnS4
Space group Cmc2_1 (No. 36), 28 atoms in the conventional cell
Cell: a = 3.788 Å, b = 12.391 Å, c = 12.793 Å
Tb ×4 at 0.5000 0.1177 0.2149; neighbours 7 S at 2.72–2.98 Å
Tb ×4 at 0.5000 0.3606 0.4178; neighbours 6 S at 2.69–2.76 Å
Mn ×4 at 0.5000 0.3742 0.0530; neighbours 6 S at 2.53–2.63 Å
S ×4 at 0.0000 0.2085 0.3641; neighbours 1 Mn at 2.62 Å, 4 Tb at 2.76–2.92 Å
S ×4 at 0.5000 0.0130 0.0050; neighbours 2 Mn at 2.63 Å, 3 Tb at 2.70–2.98 Å
S ×4 at 0.0000 0.2395 0.1055; neighbours 2 Mn at 2.61 Å, 3 Tb at 2.70–2.80 Å
S ×4 at 0.5000 0.4615 0.2318; neighbours 1 Mn at 2.53 Å, 3 Tb at 2.69–2.72 Å
Volume 150.1 Å³ per formula unit, formation energy -2.008 eV/atom

V4Bi3
Space group Cmcm (No. 63), 56 atoms in the conventional cell
Cell: a = 4.139 Å, b = 13.837 Å, c = 20.175 Å
V ×4 at 0.5000 0.5000 0.5000; neighbours 8 V at 2.58–2.93 Å, 4 Bi at 2.73–2.90 Å
V ×4 at 0.5000 0.4048 0.2500; neighbours 6 Bi at 2.72–2.82 Å, 2 V at 3.16 Å
V ×8 at 0.0000 0.2912 0.6694; neighbours 3 V at 2.74–3.25 Å, 6 Bi at 2.76–2.87 Å
V ×8 at 0.0000 0.4613 0.5995; neighbours 5 V at 2.51–2.93 Å, 5 Bi at 2.87–3.04 Å
V ×8 at 0.0000 0.3913 0.4849; neighbours 5 V at 2.51–3.07 Å, 5 Bi at 2.90–3.13 Å
Bi ×4 at 0.5000 0.0431 0.2500; neighbours 6 V at 2.81–3.04 Å
Bi ×4 at 0.0000 0.2699 0.2500; neighbours 6 V at 2.76–2.79 Å
Bi ×8 at 0.0000 0.1030 0.6155; neighbours 7 V at 2.72–2.90 Å
Bi ×8 at 0.0000 0.1815 0.4276; neighbours 8 V at 2.87–3.13 Å
Volume 144.4 Å³ per formula unit, formation energy 0.197 eV/atom

Li2Ni3SbO8
Space group P31c (No. 159), 28 atoms in the conventional cell
Cell: a = 5.735 Å, c = 9.423 Å
Li ×2 at 0.3333 0.6667 0.9030; neighbours 4 O at 1.90–2.05 Å
Li ×2 at 0.0000 0.0000 0.9898; neighbours 4 O at 1.79–1.90 Å
Ni ×6 at 0.1753 0.8371 0.2144; neighbours 6 O at 1.86–2.12 Å
Sb ×2 at 0.3333 0.6667 0.4869; neighbours 6 O at 1.96–2.02 Å
O ×6 at 0.1834 0.8562 0.5926; neighbours 1 Li at 1.90 Å, 2 Ni at 1.91–2.12 Å, 1 Sb at 1.96 Å
O ×6 at 0.0309 0.5452 0.3446; neighbours 1 Li at 1.90 Å, 2 Ni at 1.90–2.09 Å, 1 Sb at 2.02 Å
O ×2 at 0.3333 0.6667 0.1203; neighbours 3 Ni at 1.86 Å, 1 Li at 2.05 Å
O ×2 at 0.0000 0.0000 0.2997; neighbours 1 Li at 1.79 Å, 3 Ni at 1.86 Å
Volume 134.2 Å³ per formula unit, formation energy -1.521 eV/atom

Na5Y3SnSi3S3O24
Space group P1 (No. 1), 117 atoms in the conventional cell
Cell: a = 8.953 Å, b = 9.012 Å, c = 22.714 Å, α = 90.60 °, β = 90.83 °, γ = 119.77 °
Na: neighbours 5 to 8 O at 2.18–3.05 Å
Y: neighbours 6 to 7 O at 2.13–2.88 Å
Si: neighbours 4 O at 1.59–1.69 Å
Sn: neighbours 6 O at 1.93–2.23 Å
S: neighbours 4 O at 1.45–1.50 Å
O: neighbours 0 to 1 S at 1.45–1.50 Å, 0 to 2 Y at 2.13–2.88 Å, 0 to 3 Na at 2.18–3.05 Å, 0 to 1 Si at 1.59–1.69 Å, 0 to 1 Sn at 1.93–2.23 Å
Volume 530.1 Å³ per formula unit, formation energy -2.603 eV/atom

InH10N3O14
Space group C2/c (No. 15), 112 atoms in the conventional cell
Cell: a = 10.254 Å, b = 9.054 Å, c = 11.387 Å, β = 90.93 °
In ×4 at 0.5000 0.3175 0.2500; neighbours 7 O at 2.14–2.29 Å
H ×8 at 0.2524 0.8251 0.1984; neighbours 1 O at 0.98 Å
H ×8 at 0.2532 0.8341 0.3363; neighbours 1 O at 0.99 Å
H ×8 at 0.4286 0.3285 0.4856; neighbours 1 O at 0.98 Å
H ×8 at 0.5427 0.2061 0.4794; neighbours 1 O at 0.98 Å
H ×8 at 0.4527 0.0143 0.1933; neighbours 1 O at 0.97 Å
N ×4 at 0.5000 0.6165 0.2500; neighbours 3 O at 1.21–1.27 Å
N ×8 at 0.2866 0.9886 0.9968; neighbours 3 O at 1.24–1.26 Å
O ×8 at 0.7067 0.2909 0.2679; neighbours 2 H at 0.98 Å, 1 In at 2.14 Å
O ×8 at 0.4848 0.2716 0.4342; neighbours 2 H at 0.98 Å, 1 In at 2.15 Å
O ×4 at 0.5000 0.0749 0.2500; neighbours 2 H at 0.97 Å, 1 In at 2.20 Å
O ×4 at 0.5000 0.7505 0.2500; neighbours 1 N at 1.21 Å
O ×8 at 0.9410 0.0414 0.3271; neighbours 1 N at 1.27 Å, 1 In at 2.29 Å
O ×8 at 0.1927 0.9319 0.9445; neighbours 1 N at 1.24 Å
O ×8 at 0.3324 0.9349 0.0898; neighbours 1 N at 1.25 Å
O ×8 at 0.3384 0.1026 0.9542; neighbours 1 N at 1.26 Å
Volume 264.3 Å³ per formula unit, formation energy -0.868 eV/atom

LiNiS2O8
Space group P1 (No. 1), 36 atoms in the conventional cell
Cell: a = 7.946 Å, b = 8.025 Å, c = 8.617 Å, α = 117.25 °, β = 90.03 °, γ = 119.30 °
Li ×1 at 0.6415 0.2981 0.9448; neighbours 6 O at 1.98–2.21 Å
Li ×1 at 0.5041 0.1703 0.5374; neighbours 5 O at 1.97–2.22 Å
Li ×1 at 0.8289 0.0773 0.6403; neighbours 4 O at 1.84–2.03 Å
Ni ×1 at 0.8457 0.6899 0.5326; neighbours 6 O at 1.85–2.12 Å
Ni ×1 at 0.3559 0.7213 0.0782; neighbours 6 O at 2.03–2.07 Å
Ni ×1 at 0.1640 0.3207 0.4641; neighbours 6 O at 1.85–1.93 Å
S ×1 at 0.2559 0.2185 0.7472; neighbours 4 O at 1.44–1.56 Å
S ×1 at 0.9648 0.5155 0.7473; neighbours 4 O at 1.44–1.54 Å
S ×1 at 0.5450 0.7840 0.7408; neighbours 4 O at 1.43–1.53 Å
S ×1 at 0.4437 0.2062 0.2524; neighbours 4 O at 1.43–1.52 Å
S ×1 at 0.0392 0.4962 0.2553; neighbours 4 O at 1.43–1.52 Å
S ×1 at 0.7685 0.8177 0.2606; neighbours 4 O at 1.42–1.53 Å
O ×1 at 0.7297 0.6225 0.0980; neighbours 1 S at 1.42 Å, 1 Li at 2.02 Å
O ×1 at 0.4657 0.1798 0.0798; neighbours 1 S at 1.43 Å, 1 Li at 1.98 Å
O ×1 at 0.0408 0.0454 0.6920; neighbours 1 S at 1.47 Å, 1 Li at 1.90 Å, 1 Ni at 2.12 Å
O ×1 at 0.8873 0.3621 0.0853; neighbours 1 S at 1.43 Å, 1 Li at 2.00 Å
O ×1 at 0.3070 0.2821 0.6002; neighbours 1 S at 1.56 Å, 1 Ni at 1.85 Å, 1 Li at 2.12 Å
O ×1 at 0.3810 0.1339 0.7419; neighbours 1 S at 1.44 Å, 2 Li at 2.07 Å
O ×1 at 0.7558 0.3797 0.7391; neighbours 1 S at 1.45 Å, 2 Li at 1.97–2.21 Å
O ×1 at 0.0015 0.6678 0.6838; neighbours 1 S at 1.46 Å, 1 Ni at 1.92 Å
O ×1 at 0.6257 0.9930 0.7465; neighbours 1 S at 1.45 Å, 2 Li at 1.84–2.19 Å
O ×1 at 0.3095 0.2967 0.2941; neighbours 1 S at 1.52 Å, 1 Ni at 1.87 Å
O ×1 at 0.6362 0.3621 0.4004; neighbours 1 S at 1.48 Å, 1 Ni at 1.99 Å, 1 Li at 2.22 Å
O ×1 at 0.0236 0.6876 0.3947; neighbours 1 S at 1.52 Å, 1 Ni at 1.85 Å
O ×1 at 0.9989 0.3328 0.6167; neighbours 1 S at 1.54 Å, 1 Ni at 1.86 Å, 1 Li at 1.93 Å
O ×1 at 0.3472 0.6283 0.5872; neighbours 1 S at 1.53 Å, 1 Ni at 1.85 Å
O ×1 at 0.6816 0.7041 0.6962; neighbours 1 S at 1.48 Å, 1 Ni at 1.92 Å
O ×1 at 0.3526 0.9989 0.2561; neighbours 1 S at 1.47 Å, 1 Ni at 2.06 Å, 1 Li at 2.13 Å
O ×1 at 0.0034 0.3400 0.3201; neighbours 1 S at 1.50 Å, 1 Ni at 1.89 Å
O ×1 at 0.2452 0.6117 0.2485; neighbours 1 S at 1.45 Å, 1 Ni at 2.03 Å
O ×1 at 0.6401 0.8965 0.2512; neighbours 1 S at 1.46 Å, 1 Ni at 2.07 Å
O ×1 at 0.7258 0.7720 0.4153; neighbours 1 S at 1.53 Å, 1 Ni at 1.89 Å, 1 Li at 2.03 Å
O ×1 at 0.1012 0.6407 0.9258; neighbours 1 S at 1.44 Å, 1 Ni at 2.04 Å
O ×1 at 0.9862 0.9986 0.3171; neighbours 1 S at 1.49 Å, 1 Ni at 1.93 Å
O ×1 at 0.5095 0.8003 0.9086; neighbours 1 S at 1.43 Å, 1 Ni at 2.03 Å
O ×1 at 0.3071 0.4130 0.9198; neighbours 1 S at 1.44 Å, 1 Ni at 2.03 Å
Volume 135.9 Å³ per formula unit, formation energy -1.524 eV/atom

La2Al2I
Space group P6_3/mmc (No. 194), 10 atoms in the conventional cell
Cell: a = 4.361 Å, c = 17.468 Å
La ×4 at 0.0000 0.0000 0.3797; neighbours 6 Al at 3.21–3.35 Å, 3 I at 3.39 Å
Al ×4 at 0.6667 0.3333 0.4936; neighbours 3 Al at 2.53 Å, 6 La at 3.21–3.35 Å
I ×2 at 0.3333 0.6667 0.2500; neighbours 6 La at 3.39 Å
Volume 143.8 Å³ per formula unit, formation energy -0.918 eV/atom